# Median bond lengths in relaxed crystals (computed)

bond        neighbours  average length, median (Å)  average length, middle 80% (Å)  crystals  example
As(III)–Se  3           2.40                        2.38–2.43                       21        Ag3AsSe3


bond,neighbours,"average length, median (Å)","average length, middle 80% (Å)",crystals,example
Au–S,2,2.31,2.28–2.33,52,AuH16C12N3S2O4
Au–S,4,2.35,2.34–2.39,5,ZnAu2H24C12N4S8Cl4